Crystal structures (calculated, from a machine-learned potential, ±0.03 eV/atom)

### Y10W2O21
Space group Pbcn (No. 60), 132 atoms in the conventional cell
Cell: a = 15.836 Å, b = 10.485 Å, c = 10.548 Å
Y ×8 at 0.0982 0.2506 0.8458; neighbours 8 O at 2.23–3.19 Å
Y ×8 at 0.0889 0.4798 0.6110; neighbours 7 O at 2.17–2.57 Å
Y ×8 at 0.7435 0.0140 0.6405; neighbours 7 O at 2.21–2.53 Å
Y ×8 at 0.4205 0.5142 0.1367; neighbours 7 O at 2.20–2.53 Å
Y ×8 at 0.2718 0.7491 0.1290; neighbours 7 O at 2.23–2.38 Å
W ×8 at 0.0855 0.2513 0.3792; neighbours 6 O at 1.84–2.03 Å
O ×4 at 0.0000 0.1897 0.2500; neighbours 2 W at 2.03 Å, 2 Y at 2.53 Å
O ×8 at 0.3299 0.8921 0.9907; neighbours 4 Y at 2.21–2.42 Å
O ×8 at 0.6777 0.3803 0.2837; neighbours 4 Y at 2.23–2.31 Å
O ×8 at 0.6584 0.3854 0.0060; neighbours 4 Y at 2.22–2.35 Å
O ×8 at 0.6315 0.1307 0.7477; neighbours 1 W at 1.96 Å, 3 Y at 2.28–2.43 Å
O ×8 at 0.3437 0.6300 0.2879; neighbours 1 W at 1.95 Å, 3 Y at 2.32–2.38 Å
O ×4 at 0.5000 0.8816 0.7500; neighbours 4 Y at 2.28–2.31 Å
O ×8 at 0.0409 0.1214 0.4774; neighbours 1 W at 1.85 Å, 3 Y at 2.28–3.19 Å
O ×8 at 0.5119 0.1263 0.5537; neighbours 1 W at 1.87 Å, 3 Y at 2.30–3.08 Å
O ×8 at 0.6789 0.8786 0.7708; neighbours 4 Y at 2.17–2.25 Å
O ×4 at 0.5000 0.3859 0.2500; neighbours 4 Y at 2.20–2.34 Å
O ×8 at 0.6701 0.8110 0.0168; neighbours 1 W at 1.84 Å, 3 Y at 2.31–2.57 Å
Volume 437.9 Å³ per formula unit, formation energy -3.646 eV/atom

### Y2WO6
Space group Pmmn (No. 59), 18 atoms in the conventional cell, origin choice 2
Cell: a = 5.273 Å, b = 5.343 Å, c = 8.065 Å
Y ×2 at 0.7500 0.2500 0.5048; neighbours 8 O at 2.32–2.34 Å
Y ×2 at 0.2500 0.2500 0.1752; neighbours 10 O at 2.23–3.17 Å
W ×2 at 0.2500 0.2500 0.7782; neighbours 6 O at 1.82–1.99 Å
O ×8 at 0.0169 0.0060 0.6711; neighbours 1 W at 1.99 Å, 3 Y at 2.32–2.34 Å
O ×4 at 0.0163 0.2500 0.9450; neighbours 1 W at 1.82 Å, 3 Y at 2.23–3.17 Å
Volume 113.6 Å³ per formula unit, formation energy -3.225 eV/atom

* * *

Crystal structure (±3 kJ/mol per atom)

### Y2W3O12
Space group Pbcn (No. 60), 68 atoms in the conventional cell
Cell: a = 13.944 Å, b = 10.025 Å, c = 10.119 Å
Y ×8 at 0.3812 0.2490 0.4669; neighbours 6 O at 2.22–2.26 Å
W ×4 at 0.5000 0.9740 0.2500; neighbours 4 O at 1.77 Å
W ×8 at 0.3567 0.3936 0.1168; neighbours 4 O at 1.77 Å
O ×8 at 0.1658 0.8615 0.2863; neighbours 1 W at 1.77 Å, 1 Y at 2.25 Å
O ×8 at 0.0315 0.8228 0.0729; neighbours 1 W at 1.77 Å, 1 Y at 2.26 Å
O ×8 at 0.9156 0.4232 0.6676; neighbours 1 W at 1.77 Å, 1 Y at 2.25 Å
O ×8 at 0.1398 0.0684 0.0903; neighbours 1 W at 1.77 Å, 1 Y at 2.24 Å
O ×8 at 0.0609 0.3725 0.1338; neighbours 1 W at 1.77 Å, 1 Y at 2.23 Å
O ×8 at 0.2652 0.3215 0.0183; neighbours 1 W at 1.77 Å, 1 Y at 2.22 Å
Volume 353.6 Å³ per formula unit, formation energy -4556 kJ/mol